# Crystal structure (computed, from a machine-learned potential, ±0.05 eV per atom)

NdFe12B6
Space group R-3m (No. 166), 57 atoms in the conventional cell
Cell: a = 9.610 Å, c = 7.440 Å
Nd ×3 at 0.3333 0.6667 0.6667; neighbours 6 B at 3.02 Å, 18 Fe at 3.09–3.28 Å
Fe ×18 at 0.6287 0.6287 0.5000; neighbours 4 B at 2.05–2.06 Å, 7 Fe at 2.47–2.61 Å, 2 Nd at 3.28 Å
Fe ×18 at 0.8216 0.9108 0.3641; neighbours 4 B at 2.14–2.76 Å, 9 Fe at 2.51–2.62 Å, 1 Nd at 3.09 Å
B ×18 at 0.8463 0.1537 0.3864; neighbours 8 Fe at 2.05–2.76 Å, 1 Nd at 3.02 Å
Volume 198.4 Å³ per formula unit, formation energy -3.73 eV per formula unit